Relaxed crystal structures (calculated, ±0.05 eV per atom)

Lu3Si
Space group I4/mmm (No. 139), 8 atoms in the conventional cell
Cell: a = 4.342 Å, c = 9.996 Å
Lu ×4 at 0.0000 0.5000 0.2500; neighbours 12 Lu at 3.07–4.34 Å, 4 Si at 3.31 Å
Lu ×2 at 0.0000 0.0000 0.5000; neighbours 4 Si at 3.07 Å, 12 Lu at 3.31–4.34 Å
Si ×2 at 0.0000 0.0000 0.0000; neighbours 12 Lu at 3.07–3.31 Å
Volume 94.2 Å³ per formula unit, formation energy -0.89 eV per formula unit

---

Co5LaH4
Space group Cmm2 (No. 35), 20 atoms in the conventional cell
Cell: a = 5.385 Å, b = 8.840 Å, c = 4.105 Å
La ×2 at 0.0000 0.5000 0.0078; neighbours 8 H at 2.40–2.60 Å
Co ×2 at 0.0000 0.0000 0.4905; neighbours 8 Co at 2.36–2.59 Å
Co ×4 at 0.7500 0.2500 0.4948; neighbours 4 H at 1.64–2.38 Å, 2 Co at 2.59 Å
Co ×4 at 0.0000 0.1369 0.9846; neighbours 2 H at 1.72 Å, 3 Co at 2.36–2.42 Å
H ×4 at 0.7500 0.2500 0.0743; neighbours 4 Co at 1.72–2.38 Å, 2 La at 2.60 Å
H ×4 at 0.0000 0.3565 0.5127; neighbours 2 Co at 1.64 Å, 2 La at 2.40–2.43 Å
Volume 97.7 Å³ per formula unit, formation energy -0.95 eV per formula unit

---

SrRu2O6
Space group P-31m (No. 162), 9 atoms in the conventional cell
Cell: a = 5.195 Å, c = 5.210 Å
Sr ×1 at 0.0000 0.0000 0.0000; neighbours 6 O at 2.51 Å
Ru ×2 at 0.6667 0.3333 0.5000; neighbours 6 O at 1.94 Å
O ×6 at 0.3792 0.3792 0.2981; neighbours 2 Ru at 1.94 Å, 1 Sr at 2.51 Å
Volume 121.8 Å³ per formula unit, formation energy -13.39 eV per formula unit

---

CoN
Space group P6_3mc (No. 186), 4 atoms in the conventional cell
Cell: a = 2.948 Å, c = 5.168 Å
Co ×2 at 0.6667 0.3333 0.1828; neighbours 4 N at 1.84–1.89 Å
N ×2 at 0.6667 0.3333 0.8171; neighbours 4 Co at 1.84–1.89 Å
Volume 19.4 Å³ per formula unit, formation energy 0.57 eV per formula unit

---

TbMn3
Space group P6_3/mmc (No. 194), 8 atoms in the conventional cell
Cell: a = 6.055 Å, c = 4.693 Å
Tb ×2 at 0.6667 0.3333 0.2500; neighbours 12 Mn at 3.02 Å, 8 Tb at 4.21–4.69 Å
Mn ×6 at 0.3036 0.1518 0.7500; neighbours 8 Mn at 2.76–3.30 Å, 4 Tb at 3.02 Å
Volume 74.5 Å³ per formula unit, formation energy 0.39 eV per formula unit

---

VH12N3O5F2
Space group P2_12_12_1 (No. 19), 92 atoms in the conventional cell
Cell: a = 6.840 Å, b = 8.252 Å, c = 13.112 Å
V ×4 at 0.3327 0.5027 0.4002; neighbours 5 O at 1.61–1.92 Å, 2 F at 1.96–2.24 Å
H ×4 at 0.3020 0.7822 0.1742; neighbours 1 N at 1.04 Å
H ×4 at 0.1376 0.6427 0.2138; neighbours 1 N at 1.04 Å
H ×4 at 0.1421 0.7015 0.0917; neighbours 1 N at 1.02 Å
H ×4 at 0.0614 0.8318 0.1807; neighbours 1 N at 1.04 Å
H ×4 at 0.4960 0.0770 0.4670; neighbours 1 N at 1.03 Å
H ×4 at 0.4384 0.0530 0.3433; neighbours 1 N at 1.03 Å
H ×4 at 0.3344 0.9324 0.4285; neighbours 1 N at 1.03 Å
H ×4 at 0.2763 0.1324 0.4268; neighbours 1 N at 1.03 Å
H ×4 at 0.2709 0.2921 0.0765; neighbours 1 N at 1.04 Å
H ×4 at 0.1776 0.3310 0.1941; neighbours 1 N at 1.03 Å
H ×4 at 0.0718 0.1935 0.1151; neighbours 1 N at 1.03 Å
H ×4 at 0.2916 0.1544 0.1693; neighbours 1 N at 1.03 Å
N ×4 at 0.1604 0.7399 0.1649; neighbours 4 H at 1.02–1.04 Å
N ×4 at 0.3856 0.0483 0.4170; neighbours 4 H at 1.03 Å
N ×4 at 0.2024 0.2426 0.1398; neighbours 4 H at 1.03 Å
O ×4 at 0.4970 0.5236 0.2851; neighbours 1 O at 1.46 Å, 1 V at 1.89 Å
O ×4 at 0.2690 0.7243 0.3901; neighbours 1 O at 1.45 Å, 1 V at 1.88 Å
O ×4 at 0.1364 0.6410 0.4586; neighbours 1 O at 1.45 Å, 1 V at 1.92 Å
O ×4 at 0.4898 0.5050 0.4913; neighbours 1 V at 1.61 Å
O ×4 at 0.4577 0.3539 0.3083; neighbours 1 O at 1.46 Å, 1 V at 1.92 Å
F ×4 at 0.1806 0.3241 0.4581; neighbours 1 V at 1.96 Å
F ×4 at 0.0970 0.4755 0.2823; neighbours 1 V at 2.24 Å
Volume 185.0 Å³ per formula unit, formation energy -21.63 eV per formula unit